## Crystal structure (computed, from a machine-learned potential, ±0.7 kcal/mol per atom)

MgSnSi2O6
Space group C2/c (No. 15), 40 atoms in the conventional cell
Cell: a = 10.639 Å, b = 9.550 Å, c = 5.411 Å, β = 109.21 °
Mg ×4 at 0.0000 0.7038 0.7500; neighbours 4 O at 1.94–1.96 Å
Si ×8 at 0.7695 0.5961 0.2802; neighbours 4 O at 1.60–1.65 Å
Sn ×4 at 0.0000 0.8520 0.2500; neighbours 4 O at 2.12–2.30 Å
O ×8 at 0.7740 0.4877 0.0488; neighbours 2 Si at 1.64 Å
O ×8 at 0.9075 0.6833 0.3774; neighbours 1 Si at 1.62 Å, 1 Mg at 1.94 Å, 1 Sn at 2.12 Å
O ×8 at 0.1397 0.8083 0.6687; neighbours 1 Si at 1.60 Å, 1 Mg at 1.96 Å, 1 Sn at 2.30 Å
Volume 129.8 Å³ per formula unit, formation energy -638 kcal/mol